Crystal structures (computed, from a machine-learned potential, ±3 kJ/mol per atom)

CuGa2O4
Space group P1 (No. 1), 84 atoms in the conventional cell
Cell: a = 5.792 Å, b = 5.890 Å, c = 28.545 Å, α = 87.39 °, β = 89.89 °, γ = 60.77 °
Ga: neighbours 4 to 6 O at 1.83–2.09 Å
Cu: neighbours 4 to 6 O at 1.89–2.28 Å
O: neighbours 2 to 4 Ga at 1.83–2.09 Å, 0 to 2 Cu at 1.89–2.28 Å
Volume 70.7 Å³ per formula unit, formation energy -1242 kJ/mol

CuGaO2
Space group Pna2_1 (No. 33), 16 atoms in the conventional cell
Cell: a = 5.447 Å, b = 6.632 Å, c = 5.226 Å
Ga ×4 at 0.0776 0.8763 0.0070; neighbours 4 O at 1.84 Å
Cu ×4 at 0.4595 0.8767 0.4914; neighbours 4 O at 2.03–2.30 Å
O ×4 at 0.4001 0.8475 0.9064; neighbours 2 Ga at 1.84 Å, 2 Cu at 2.03–2.20 Å
O ×4 at 0.4429 0.3987 0.8581; neighbours 2 Ga at 1.84 Å, 2 Cu at 2.03–2.30 Å
Volume 47.2 Å³ per formula unit, formation energy -593 kJ/mol